Relaxed crystal structure (calculated, from a machine-learned potential, ±0.05 eV per atom)

### CeCu2Ge2
Space group I4/mmm (No. 139), 10 atoms in the conventional cell
Cell: a = 4.135 Å, c = 10.132 Å
Ce ×2 at 0.5000 0.5000 0.5000; neighbours 10 Ge at 3.18–3.82 Å, 8 Cu at 3.27 Å, 4 Ce at 4.13 Å
Cu ×4 at 0.5000 0.0000 0.2500; neighbours 4 Ge at 2.44 Å, 4 Cu at 2.92 Å, 4 Ce at 3.27 Å
Ge ×4 at 0.5000 0.5000 0.1227; neighbours 4 Cu at 2.44 Å, 1 Ge at 2.49 Å, 5 Ce at 3.18–3.82 Å
Volume 86.6 Å³ per formula unit, formation energy -3.21 eV per formula unit